# Relaxed crystal structures (calculated, ±1.2 kcal/mol per atom)

Tm2Fe17
Space group P6_3/mmc (No. 194), 38 atoms in the conventional cell
Cell: a = 8.449 Å, c = 8.249 Å
Tm ×2 at 0.0000 0.0000 0.7500; neighbours 18 Fe at 2.96–3.28 Å, 2 Tm at 4.12 Å
Tm ×2 at 0.6667 0.3333 0.2500; neighbours 20 Fe at 2.94–3.19 Å
Fe ×4 at 0.6667 0.3333 0.6061; neighbours 13 Fe at 2.37–2.77 Å, 1 Tm at 2.94 Å
Fe ×6 at 0.0000 0.5000 0.5000; neighbours 10 Fe at 2.44–2.59 Å, 2 Tm at 3.19 Å
Fe ×12 at 0.9600 0.6313 0.7500; neighbours 11 Fe at 2.44–3.45 Å, 2 Tm at 2.96–3.02 Å
Fe ×12 at 0.3311 0.1656 0.4824; neighbours 9 Fe at 2.44–2.66 Å, 3 Tm at 3.09–3.28 Å
Volume 255.0 Å³ per formula unit, formation energy 1 kcal/mol

CaCrBiO5
Space group P2_1/c (No. 14), 32 atoms in the conventional cell
Cell: a = 5.641 Å, b = 11.775 Å, c = 7.999 Å, β = 109.44 °
Ca ×4 at 0.5486 0.9058 0.1892; neighbours 6 O at 2.30–2.41 Å
Cr ×4 at 0.1745 0.6445 0.9797; neighbours 4 O at 1.68–1.74 Å
Bi ×4 at 0.0437 0.0915 0.1722; neighbours 6 O at 2.10–2.88 Å
O ×4 at 0.7432 0.0745 0.3239; neighbours 1 Cr at 1.70 Å, 1 Ca at 2.35 Å, 1 Bi at 2.40 Å
O ×4 at 0.2424 0.9422 0.3248; neighbours 1 Cr at 1.74 Å, 1 Bi at 2.22 Å, 1 Ca at 2.36 Å
O ×4 at 0.1320 0.1787 0.5850; neighbours 1 Cr at 1.68 Å, 1 Ca at 2.31 Å, 1 Bi at 2.88 Å
O ×4 at 0.7730 0.5216 0.5131; neighbours 2 Bi at 2.10–2.23 Å, 2 Ca at 2.35–2.41 Å
O ×4 at 0.6831 0.2723 0.5087; neighbours 1 Cr at 1.69 Å, 1 Ca at 2.30 Å, 1 Bi at 2.58 Å
Volume 125.3 Å³ per formula unit, formation energy -380 kcal/mol

ZnSi3
Space group Imm2 (No. 44), 8 atoms in the conventional cell
Cell: a = 3.460 Å, b = 9.891 Å, c = 3.724 Å
Zn ×2 at 0.5000 0.0000 0.8533; neighbours 6 Si at 2.51–2.82 Å
Si ×4 at 0.0000 0.7737 0.1406; neighbours 5 Si at 2.39–2.58 Å, 1 Zn at 2.82 Å
Si ×2 at 0.0000 0.0000 0.3659; neighbours 2 Si at 2.39 Å, 4 Zn at 2.51–2.58 Å
Volume 63.7 Å³ per formula unit, formation energy 36 kcal/mol

FePd3
Space group R-3m (No. 166), 12 atoms in the conventional cell
Cell: a = 2.729 Å, c = 26.144 Å
Fe ×3 at 0.0000 0.0000 0.0000; neighbours 6 Pd at 2.59 Å, 6 Fe at 2.73 Å
Pd ×6 at 0.0000 0.0000 0.2546; neighbours 3 Fe at 2.59 Å, 9 Pd at 2.73–2.79 Å
Pd ×3 at 0.3333 0.6667 0.1667; neighbours 12 Pd at 2.73–2.79 Å
Volume 56.2 Å³ per formula unit, formation energy -9 kcal/mol

LiVPO5
Space group Cc (No. 9), 64 atoms in the conventional cell
Cell: a = 13.688 Å, b = 5.160 Å, c = 10.306 Å, β = 112.42 °
Li ×4 at 0.2408 0.2664 0.7445; neighbours 6 O at 1.97–2.32 Å
Li ×4 at 0.4892 0.0072 0.7521; neighbours 6 O at 1.99–2.35 Å
V ×4 at 0.0179 0.4859 0.0223; neighbours 6 O at 1.63–2.22 Å
V ×4 at 0.2671 0.7785 0.7585; neighbours 6 O at 1.63–2.22 Å
P ×4 at 0.6246 0.4918 0.9375; neighbours 4 O at 1.53 Å
P ×4 at 0.3741 0.5100 0.5586; neighbours 4 O at 1.53 Å
O ×4 at 0.3125 0.5169 0.6556; neighbours 1 P at 1.53 Å, 1 V at 1.96 Å, 1 Li at 2.04 Å
O ×4 at 0.2986 0.5079 0.9038; neighbours 1 P at 1.54 Å, 1 Li at 1.97 Å, 1 V at 1.97 Å
O ×4 at 0.3731 0.9568 0.8274; neighbours 2 V at 1.63–2.22 Å, 2 Li at 2.03–2.32 Å
O ×4 at 0.5560 0.2467 0.9125; neighbours 1 P at 1.54 Å, 1 V at 1.95 Å, 1 Li at 1.99 Å
O ×4 at 0.5559 0.7367 0.9059; neighbours 1 P at 1.53 Å, 1 V at 1.96 Å, 1 Li at 2.05 Å
O ×4 at 0.1248 0.5291 0.6650; neighbours 2 V at 1.63–2.22 Å, 2 Li at 2.01–2.35 Å
O ×4 at 0.2016 0.0019 0.5912; neighbours 1 P at 1.53 Å, 1 V at 1.98 Å, 1 Li at 2.00 Å
O ×4 at 0.1813 0.9881 0.8352; neighbours 1 P at 1.53 Å, 1 V at 1.97 Å, 1 Li at 2.04 Å
O ×4 at 0.4441 0.2690 0.5961; neighbours 1 P at 1.53 Å, 1 V at 1.98 Å, 1 Li at 2.01 Å
O ×4 at 0.4385 0.7609 0.5839; neighbours 1 P at 1.53 Å, 1 V at 1.95 Å, 1 Li at 2.05 Å
Volume 84.1 Å³ per formula unit, formation energy -478 kcal/mol

Nb3B2
Space group P4/mbm (No. 127), 10 atoms in the conventional cell
Cell: a = 6.186 Å, c = 3.283 Å
Nb ×2 at 0.5000 0.5000 0.0000; neighbours 4 B at 2.52 Å, 10 Nb at 2.81–3.28 Å
Nb ×4 at 0.3218 0.8218 0.5000; neighbours 6 B at 2.45–2.50 Å, 11 Nb at 2.81–3.28 Å
B ×4 at 0.1065 0.6065 0.0000; neighbours 1 B at 1.86 Å, 8 Nb at 2.45–2.52 Å
Volume 62.8 Å³ per formula unit, formation energy -81 kcal/mol

---

# Relaxed crystal structure (±0.03 eV per atom)

LiCoP3O9
Space group P-1 (No. 2), 56 atoms in the conventional cell
Cell: a = 9.226 Å, b = 9.281 Å, c = 9.536 Å, α = 109.68 °, β = 104.41 °, γ = 108.59 °
Li ×2 at 0.3633 0.1490 0.3299
Li ×2 at 0.3479 0.9341 0.5027
Co ×2 at 0.0976 0.2944 0.2141
Co ×2 at 0.7481 0.2304 0.2782
P ×2 at 0.3070 0.4310 0.5917
P ×2 at 0.5731 0.3390 0.7072
P ×2 at 0.9415 0.2151 0.8406
P ×2 at 0.4849 0.8484 0.1030
P ×2 at 0.0046 0.6087 0.3532
P ×2 at 0.8124 0.9104 0.0791
O ×2 at 0.1575 0.7506 0.4941
O ×2 at 0.7280 0.4801 0.7416
O ×2 at 0.6347 0.3838 0.3589
O ×2 at 0.3662 0.1892 0.9291
O ×2 at 0.1500 0.3594 0.6312
O ×2 at 0.4321 0.4019 0.7139
O ×2 at 0.5031 0.1758 0.5561
O ×2 at 0.9508 0.2740 0.0076
O ×2 at 0.9979 0.3773 0.8068
O ×2 at 0.1930 0.1369 0.0884
O ×2 at 0.3673 0.8256 0.9530
O ×2 at 0.9087 0.8333 0.1695
O ×2 at 0.7308 0.6863 0.5790
O ×2 at 0.2169 0.9225 0.2952
O ×2 at 0.3982 0.6947 0.1377
O ×2 at 0.1173 0.9035 0.8068
O ×2 at 0.5563 0.0136 0.2531
O ×2 at 0.9723 0.4309 0.3263
Volume 167.1 Å³ per formula unit, formation energy -33.26 eV per formula unit